# Crystal structures of Na3LaTiSiP2O12 (computed, ±3 kcal/mol)

1) Cc, 252.9 Å³ per formula unit, energy above the lowest 0.2 kcal/mol
   Na: 6 to 8 O at 2.20–3.05 Å
   La: 8 O at 2.28–3.15 Å
   Ti: 5 to 6 O at 1.82–2.23 Å
   Si: 4 O at 1.58–1.70 Å
   P: 4 O at 1.49–1.61 Å
   O: 0 to 1 P at 1.49–1.61 Å, 0 to 3 Na at 2.20–3.05 Å, 0 to 2 La at 2.28–3.15 Å, 0 to 1 Si at 1.58–1.70 Å, 0 to 1 Ti at 1.82–2.23 Å
2) Cc, 259.1 Å³ per formula unit, energy above the lowest 0.0 kcal/mol
   Na: 6 to 7 O at 2.21–3.03 Å
   La: 7 O at 2.26–2.74 Å
   Ti: 6 O at 1.87–2.13 Å
   Si: 4 O at 1.60–1.68 Å
   P: 4 O at 1.51–1.57 Å
   O: 0 to 1 Si at 1.60–1.68 Å, 0 to 3 Na at 2.21–3.03 Å, 0 to 1 La at 2.26–2.74 Å, 0 to 1 P at 1.51–1.57 Å, 0 to 1 Ti at 1.87–2.13 Å

---

# Crystal structures of Na3LaYP3O12 (±7 meV/atom)

A) P1, 275.1 Å³ per formula unit, relative energy 0 meV/atom; a = 9.203 Å, b = 9.242 Å, c = 22.339 Å, α = 89.9 °, β = 89.3 °, γ = 60.3 °
   Na: 5 to 8 O at 2.19–3.05 Å
   La: 7 to 9 O at 2.33–3.40 Å
   Y: 6 to 7 O at 2.16–2.59 Å
   P: 4 O at 1.51–1.57 Å
   O: 1 P at 1.51–1.57 Å, 0 to 3 Na at 2.19–3.05 Å, 0 to 2 La at 2.33–3.40 Å, 0 to 2 Y at 2.16–2.59 Å

B) P1, 269.8 Å³ per formula unit, relative energy 0 meV/atom; a = 9.081 Å, b = 9.221 Å, c = 12.892 Å, α = 89.3 °, β = 89.3 °, γ = 89.5 °
   Na: 6 to 8 O at 2.14–2.95 Å
   La: 7 to 8 O at 2.33–2.75 Å
   Y: 7 O at 2.19–2.69 Å
   P: 4 O at 1.52–1.56 Å
   O: 1 P at 1.52–1.56 Å, 0 to 3 Na at 2.14–2.95 Å, 0 to 2 La at 2.33–2.75 Å, 0 to 2 Y at 2.19–2.69 Å

---

# Crystal structures of Na3LaZrSiP2O12 (±13 kJ/mol)

A) Cc, 270.1 Å³ per formula unit, relative energy 0.0 kJ/mol
   Na: 5 to 8 O at 2.23–3.00 Å
   La: 7 to 8 O at 2.22–3.37 Å
   Zr: 6 O at 1.99–2.20 Å
   Si: 4 O at 1.59–1.69 Å
   P: 4 O at 1.50–1.57 Å
   O: 0 to 1 P at 1.50–1.57 Å, 0 to 3 Na at 2.23–3.00 Å, 0 to 2 La at 2.22–3.37 Å, 0 to 1 Si at 1.59–1.69 Å, 0 to 1 Zr at 1.99–2.20 Å
B) Cc, 276.6 Å³ per formula unit, relative energy 31.5 kJ/mol
   Na: 6 to 7 O at 2.30–2.97 Å
   La: 6 O at 2.19–2.47 Å
   Zr: 6 O at 2.04–2.22 Å
   Si: 4 O at 1.60–1.66 Å
   P: 4 O at 1.51–1.57 Å
   O: 0 to 1 Si at 1.60–1.66 Å, 0 to 3 Na at 2.30–2.97 Å, 0 to 1 La at 2.19–2.47 Å, 0 to 1 P at 1.51–1.57 Å, 0 to 1 Zr at 2.04–2.22 Å